## Bond lengths by coordination number (calculated, machine-learned potential)

La(III)–Cl: neighbours 6; average length, median 2.74 Å; average length, middle 80% 2.73–2.77 Å; crystals 17; example Na2LiLaCl6. Ce(III)–Cl: neighbours 6; average length, median 2.71 Å; average length, middle 80% 2.70–2.72 Å; crystals 16; example K2AgCeCl6. Pr(III)–Cl: neighbours 6; average length, median 2.70 Å; average length, middle 80% 2.69–2.72 Å; crystals 17; example Cs2NaPrCl6. Nd(III)–Cl: neighbours 6; average length, median 2.68 Å; average length, middle 80% 2.67–2.69 Å; crystals 17; example K2NaNdCl6. Sm(III)–Cl: neighbours 6; average length, median 2.66 Å; average length, middle 80% 2.65–2.68 Å; crystals 17; example K2LiSmCl6. Eu(III)–Cl: neighbours 6; average length, median 2.65 Å; average length, middle 80% 2.64–2.67 Å; crystals 16; example K2NaEuCl6. Gd(III)–Cl: neighbours 6; average length, median 2.64 Å; average length, middle 80% 2.63–2.67 Å; crystals 17; example K3GdCl6. Tb(III)–Cl: neighbours 6; average length, median 2.62 Å; average length, middle 80% 2.61–2.64 Å; crystals 19; example Na3TbCl6. Dy(III)–Cl: neighbours 6; average length, median 2.61 Å; average length, middle 80% 2.60–2.64 Å; crystals 19; example Na3DyCl6. Ho(III)–Cl: neighbours 6; average length, median 2.60 Å; average length, middle 80% 2.60–2.63 Å; crystals 13; example Cs2NaHoCl6. Er(III)–Cl: neighbours 6; average length, median 2.59 Å; average length, middle 80% 2.58–2.62 Å; crystals 22; example Li3ErCl6. Tm(III)–Cl: neighbours 6; average length, median 2.58 Å; average length, middle 80% 2.57–2.61 Å; crystals 22; example TmCl3. Yb(III)–Cl: neighbours 6; average length, median 2.57 Å; average length, middle 80% 2.57–2.60 Å; crystals 5; example Cs2YbCl5. Lu(III)–Cl: neighbours 6; average length, median 2.56 Å; average length, middle 80% 2.55–2.58 Å; crystals 20; example Cs2AgLuCl6.

---

{"bond": "La–Br", "neighbours": "6", "average length, median (Å)": "2.94", "average length, middle 80% (Å)": "2.89–3.22", "crystals": "9", "example": "Cs3LaBr6"}
{"bond": "Ce–Br", "neighbours": "6", "average length, median (Å)": "2.86", "average length, middle 80% (Å)": "2.85–2.86", "crystals": "12", "example": "Cs2KCeBr6"}
{"bond": "Pr–Br", "neighbours": "6", "average length, median (Å)": "2.84", "average length, middle 80% (Å)": "2.84–2.85", "crystals": "14", "example": "Rb2AgPrBr6"}
{"bond": "Nd–Br", "neighbours": "6", "average length, median (Å)": "2.83", "average length, middle 80% (Å)": "2.82–2.84", "crystals": "16", "example": "K2LiNdBr6"}
{"bond": "Sm–Br", "neighbours": "6", "average length, median (Å)": "3.02", "average length, middle 80% (Å)": "2.83–3.16", "crystals": "6", "example": "SmBr2"}
{"bond": "Tb–Br", "neighbours": "6", "average length, median (Å)": "2.82", "average length, middle 80% (Å)": "2.80–2.85", "crystals": "9", "example": "Na3TbBr6"}
{"bond": "Dy–Br", "neighbours": "6", "average length, median (Å)": "2.91", "average length, middle 80% (Å)": "2.75–2.95", "crystals": "8", "example": "RbDyBr3"}
{"bond": "Ho–Br", "neighbours": "6", "average length, median (Å)": "2.79", "average length, middle 80% (Å)": "2.77–2.93", "crystals": "7", "example": "Ho5IrBr9"}
{"bond": "Er–Br", "neighbours": "6", "average length, median (Å)": "2.76", "average length, middle 80% (Å)": "2.76–2.79", "crystals": "6", "example": "Li3ErBr6"}
{"bond": "Tm–Br", "neighbours": "6", "average length, median (Å)": "2.82", "average length, middle 80% (Å)": "2.75–2.90", "crystals": "8", "example": "Na3TmBr6"}
{"bond": "Yb–Br", "neighbours": "6", "average length, median (Å)": "2.90", "average length, middle 80% (Å)": "2.75–3.13", "crystals": "8", "example": "YbInBr3"}
{"bond": "Lu–Br", "neighbours": "6", "average length, median (Å)": "2.76", "average length, middle 80% (Å)": "2.73–2.76", "crystals": "4", "example": "Na3LuBr6"}

---

| bond | neighbours | average length, median (Å) | average length, middle 80% (Å) | crystals | example |
| --- | --- | --- | --- | --- | --- |
| La–Br | 8 | 3.07 | 3.05–3.10 | 10 | Sr3LaBr9 |
| Nd–Br | 8 | 3.17 | 3.00–3.20 | 6 | K3Nd3Br10 |
| Sm–Br | 8 | 3.15 | 2.98–3.19 | 9 | RbSm2Br5 |

---

bond,neighbours,"average length, median (Å)","average length, middle 80% (Å)",crystals,example
La(III)–Br,6,2.93,2.89–2.94,5,Cs2LiLaBr6
Ce(III)–Br,6,2.86,2.85–2.86,10,Cs2KCeBr6
Pr(III)–Br,6,2.84,2.84–2.85,11,Rb2LiPrBr6
Nd(III)–Br,6,2.83,2.82–2.83,12,K3NdBr6
Er(III)–Br,6,2.76,2.76–2.77,4,Na3ErBr6